## Relaxed crystal structures (computed, machine-learned potential, ±0.05 eV per atom)

Li3H16B3N2
Space group P2_1 (No. 4), 48 atoms in the conventional cell
Cell: a = 7.423 Å, b = 6.846 Å, c = 7.594 Å, β = 92.02 °
Li ×2 at 0.7007 0.0825 0.7637; neighbours 2 H at 1.92–1.97 Å, 1 N at 2.05 Å, 2 B at 2.37–2.41 Å
Li ×2 at 0.2968 0.3433 0.7069; neighbours 1 H at 1.93 Å, 1 N at 2.08 Å, 3 B at 2.43–2.59 Å
Li ×2 at 0.0891 0.8431 0.8116; neighbours 2 H at 1.91–1.94 Å, 3 B at 2.39–2.47 Å
B ×2 at 0.3892 0.9822 0.7602; neighbours 4 H at 1.22 Å, 3 Li at 2.41–2.59 Å
B ×2 at 0.8610 0.8700 0.5782; neighbours 4 H at 1.21–1.23 Å, 3 Li at 2.37–2.43 Å
B ×2 at 0.8826 0.0215 0.0683; neighbours 4 H at 1.21 Å, 2 Li at 2.39–2.52 Å
H ×2 at 0.4468 0.0836 0.6427; neighbours 1 B at 1.22 Å
H ×2 at 0.2729 0.0711 0.8370; neighbours 1 B at 1.22 Å
H ×2 at 0.3281 0.8326 0.6956; neighbours 1 B at 1.22 Å
H ×2 at 0.5090 0.9378 0.8664; neighbours 1 B at 1.22 Å, 1 Li at 1.92 Å
H ×2 at 0.0168 0.9243 0.5784; neighbours 1 B at 1.21 Å, 1 Li at 1.91 Å
H ×2 at 0.7666 0.0051 0.5243; neighbours 1 B at 1.22 Å, 1 Li at 1.97 Å
H ×2 at 0.8427 0.7274 0.4850; neighbours 1 B at 1.21 Å, 1 Li at 1.93 Å
H ×2 at 0.8168 0.8228 0.7263; neighbours 1 B at 1.23 Å
H ×2 at 0.0323 0.0073 0.0100; neighbours 1 B at 1.21 Å, 1 Li at 1.94 Å
H ×2 at 0.8041 0.1604 0.9988; neighbours 1 B at 1.23 Å
H ×2 at 0.7954 0.8737 0.0444; neighbours 1 B at 1.21 Å
H ×2 at 0.9011 0.0551 0.2261; neighbours 1 B at 1.22 Å
H ×2 at 0.8146 0.4504 0.7245; neighbours 1 N at 1.02 Å
H ×2 at 0.6882 0.3736 0.5610; neighbours 1 N at 1.02 Å
H ×2 at 0.5588 0.4753 0.8913; neighbours 1 N at 1.02 Å
H ×2 at 0.5518 0.6175 0.7210; neighbours 1 N at 1.02 Å
N ×2 at 0.7013 0.3715 0.6947; neighbours 2 H at 1.02 Å, 1 N at 1.45 Å, 1 Li at 2.05 Å
N ×2 at 0.5456 0.4746 0.7575; neighbours 2 H at 1.02 Å, 1 N at 1.45 Å, 1 Li at 2.08 Å
Volume 192.8 Å³ per formula unit, formation energy -7.31 eV per formula unit

---

V4OF11
Space group P1 (No. 1), 16 atoms in the conventional cell
Cell: a = 5.098 Å, b = 5.324 Å, c = 8.755 Å, α = 105.80 °, β = 90.33 °, γ = 118.32 °
V ×1 at 0.2491 0.4985 0.7511; neighbours 5 F at 1.89–1.97 Å, 1 O at 1.99 Å
V ×1 at 0.5015 0.0015 0.4979; neighbours 6 F at 1.89–1.97 Å
V ×1 at 0.7516 0.5036 0.2478; neighbours 6 F at 1.90–1.96 Å
V ×1 at 0.9977 0.0201 0.9911; neighbours 1 O at 1.62 Å, 5 F at 1.91–2.04 Å
O ×1 at 0.0277 0.2316 0.8818; neighbours 2 V at 1.62–1.99 Å
F ×1 at 0.0643 0.7570 0.4283; neighbours 2 V at 1.90–1.96 Å
F ×1 at 0.0649 0.7381 0.8233; neighbours 2 V at 1.90–1.96 Å
F ×1 at 0.4897 0.7629 0.6273; neighbours 2 V at 1.90–1.97 Å
F ×1 at 0.5668 0.7434 0.9315; neighbours 2 V at 1.91–1.94 Å
F ×1 at 0.5594 0.7509 0.3177; neighbours 2 V at 1.89–1.96 Å
F ×1 at 0.4365 0.2576 0.6783; neighbours 2 V at 1.92 Å
F ×1 at 0.4266 0.2311 0.0732; neighbours 2 V at 1.92–1.94 Å
F ×1 at 0.5208 0.2602 0.3779; neighbours 2 V at 1.92–1.93 Å
F ×1 at 0.9720 0.7437 0.1193; neighbours 2 V at 1.90–2.04 Å
F ×1 at 0.9319 0.2443 0.1832; neighbours 2 V at 1.91–1.96 Å
F ×1 at 0.9394 0.2556 0.5703; neighbours 2 V at 1.89–1.97 Å
Volume 198.7 Å³ per formula unit, formation energy -49.47 eV per formula unit

---

UGeI6
Space group P-31c (No. 163), 16 atoms in the conventional cell
Cell: a = 7.281 Å, c = 13.524 Å
U ×2 at 0.0000 0.0000 0.5000; neighbours 6 I at 2.99 Å
Ge ×2 at 0.6667 0.3333 0.7500; neighbours 6 I at 2.98 Å
I ×12 at 0.6568 0.9900 0.6260; neighbours 1 Ge at 2.98 Å, 1 U at 2.99 Å
Volume 310.4 Å³ per formula unit, formation energy -6.11 eV per formula unit

---

RbK2BiF6
Space group Fm-3m (No. 225), 40 atoms in the conventional cell
Cell: a = 9.637 Å
K ×8 at 0.2500 0.2500 0.2500; neighbours 12 F at 3.41 Å
Rb ×4 at 0.5000 0.5000 0.0000; neighbours 6 F at 2.59 Å
Bi ×4 at 0.0000 0.5000 0.0000; neighbours 6 F at 2.23 Å
F ×24 at 0.2312 0.5000 0.0000; neighbours 1 Bi at 2.23 Å, 1 Rb at 2.59 Å, 4 K at 3.41 Å
Volume 223.7 Å³ per formula unit, formation energy -26.03 eV per formula unit

---

V3H5O8
Space group Cm (No. 8), 32 atoms in the conventional cell
Cell: a = 19.287 Å, b = 3.004 Å, c = 4.728 Å, β = 103.10 °
V ×2 at 0.9981 0.0000 0.5088; neighbours 6 O at 1.99–2.02 Å
V ×2 at 0.6794 0.5000 0.9596; neighbours 6 O at 1.68–2.11 Å
V ×2 at 0.8206 0.0000 0.0283; neighbours 6 O at 1.67–2.11 Å
H ×2 at 0.9165 0.5000 0.7275; neighbours 1 O at 1.00 Å
H ×2 at 0.5038 0.0000 0.0753; neighbours 1 O at 1.00 Å
H ×2 at 0.6076 0.0000 0.2611; neighbours 1 O at 1.02 Å
H ×2 at 0.6888 0.0000 0.4583; neighbours 1 O at 1.04 Å
H ×2 at 0.8093 0.5000 0.5624; neighbours 1 O at 0.99 Å
O ×2 at 0.9687 0.5000 0.7308; neighbours 1 H at 1.00 Å, 2 V at 1.99 Å
O ×2 at 0.5298 0.0000 0.2830; neighbours 1 H at 1.00 Å, 2 V at 2.02 Å
O ×2 at 0.5947 0.5000 0.7697; neighbours 2 V at 1.68–1.99 Å
O ×2 at 0.9023 0.0000 0.2413; neighbours 2 V at 1.67–1.99 Å
O ×2 at 0.6594 0.0000 0.2448; neighbours 2 H at 1.02–1.04 Å, 2 V at 2.11 Å
O ×2 at 0.8371 0.5000 0.7666; neighbours 1 H at 0.99 Å, 2 V at 2.02 Å
O ×2 at 0.7775 0.5000 0.2050; neighbours 3 V at 1.98 Å
O ×2 at 0.7157 0.0000 0.7743; neighbours 3 V at 1.95–2.11 Å
Volume 133.4 Å³ per formula unit, formation energy -29.84 eV per formula unit

---

CaYBO4
Space group Pnma (No. 62), 28 atoms in the conventional cell
Cell: a = 10.421 Å, b = 3.569 Å, c = 9.567 Å
Ca ×4 at 0.5837 0.7500 0.1695; neighbours 7 O at 2.22–3.04 Å
Y ×4 at 0.6127 0.7500 0.5868; neighbours 7 O at 2.19–2.58 Å
B ×4 at 0.6996 0.7500 0.8685; neighbours 3 O at 1.38 Å
O ×4 at 0.7515 0.7500 0.0010; neighbours 1 B at 1.38 Å, 1 Ca at 2.38 Å, 2 Y at 2.42 Å
O ×4 at 0.7757 0.7500 0.7498; neighbours 1 B at 1.39 Å, 1 Y at 2.31 Å, 2 Ca at 2.43 Å
O ×4 at 0.5673 0.7500 0.8518; neighbours 1 B at 1.39 Å, 3 Ca at 2.39–3.04 Å, 1 Y at 2.58 Å
O ×4 at 0.0061 0.7500 0.1143; neighbours 3 Y at 2.19–2.22 Å, 1 Ca at 2.22 Å
Volume 89.0 Å³ per formula unit, formation energy -24.47 eV per formula unit